# Crystal structures (computed, from a machine-learned potential, ±0.07 eV per atom)

### SrIrP
Space group P2_13 (No. 198), 12 atoms in the conventional cell
Cell: a = 6.309 Å
Sr ×4 at 0.1193 0.8807 0.3807; neighbours 7 P at 3.07–3.70 Å, 7 Ir at 3.18–3.59 Å, 6 Sr at 3.87 Å
P ×4 at 0.6619 0.8381 0.1619; neighbours 3 Ir at 2.28 Å, 7 Sr at 3.07–3.70 Å
Ir ×4 at 0.0902 0.4098 0.5902; neighbours 3 P at 2.28 Å, 7 Sr at 3.18–3.59 Å
Volume 62.8 Å³ per formula unit, formation energy -2.84 eV per formula unit
Same arrangement of atoms: BaSiGe, CeRhSi, EuPdSi, PrIrSi

### ErNi5Ge3
Space group Pnma (No. 62), 36 atoms in the conventional cell
Cell: a = 18.937 Å, b = 3.825 Å, c = 6.766 Å
Er ×4 at 0.1449 0.2500 0.1215; neighbours 8 Ge at 2.93–3.83 Å, 12 Ni at 3.03–3.55 Å, 2 Er at 3.83 Å
Ni ×4 at 0.2996 0.2500 0.3119; neighbours 4 Ge at 2.36–2.42 Å, 5 Ni at 2.60–2.79 Å, 3 Er at 3.03–3.20 Å
Ni ×4 at 0.4969 0.2500 0.6327; neighbours 4 Ge at 2.35–2.44 Å, 5 Ni at 2.55–2.68 Å, 3 Er at 3.29 Å
Ni ×4 at 0.0127 0.2500 0.3816; neighbours 4 Ge at 2.32–2.37 Å, 7 Ni at 2.54–3.06 Å, 1 Er at 3.06 Å
Ni ×4 at 0.1129 0.2500 0.6391; neighbours 5 Ge at 2.37–2.53 Å, 8 Ni at 2.58–3.06 Å, 2 Er at 3.32–3.55 Å
Ni ×4 at 0.2928 0.2500 0.9284; neighbours 4 Ge at 2.30–2.38 Å, 5 Ni at 2.60–2.98 Å, 3 Er at 3.06–3.09 Å
Ge ×4 at 0.4139 0.2500 0.9054; neighbours 7 Ni at 2.30–2.53 Å, 2 Er at 2.93 Å
Ge ×4 at 0.2379 0.2500 0.6190; neighbours 7 Ni at 2.34–2.42 Å, 4 Er at 2.93–3.83 Å
Ge ×4 at 0.4232 0.2500 0.3529; neighbours 7 Ni at 2.32–2.49 Å, 2 Er at 2.94 Å
Volume 122.5 Å³ per formula unit, formation energy -5.33 eV per formula unit

### RbSO2F
Space group P2_1/m (No. 11), 10 atoms in the conventional cell
Cell: a = 4.709 Å, b = 5.871 Å, c = 6.966 Å, β = 106.14 °
Rb ×2 at 0.8351 0.7500 0.7102; neighbours 6 O at 2.91–3.02 Å, 3 F at 2.94–3.20 Å
S ×2 at 0.6038 0.7500 0.1731; neighbours 2 O at 1.46 Å, 1 F at 1.74 Å
O ×4 at 0.6690 0.5440 0.2959; neighbours 1 S at 1.46 Å, 3 Rb at 2.91–3.02 Å
F ×2 at 0.7792 0.2500 0.8780; neighbours 1 S at 1.74 Å, 3 Rb at 2.94–3.20 Å
Volume 92.5 Å³ per formula unit, formation energy -9.84 eV per formula unit

### TlInS2
Space group P6_3/mmc (No. 194), 8 atoms in the conventional cell
Cell: a = 3.820 Å, c = 14.704 Å
Tl ×2 at 0.6667 0.3333 0.7500; neighbours 6 S at 3.15 Å
In ×2 at 0.0000 0.0000 0.5000; neighbours 6 S at 2.63 Å
S ×4 at 0.3333 0.6667 0.9027; neighbours 3 In at 2.63 Å, 3 Tl at 3.15 Å
Volume 92.9 Å³ per formula unit, formation energy -2.55 eV per formula unit
Same arrangement of atoms: CsNdS2, CsHoS2, CsTmS2, CsDyS2

### ZnGdAsO
Space group P4/nmm (No. 129), 8 atoms in the conventional cell, origin choice 2
Cell: a = 3.958 Å, c = 8.809 Å
Gd ×2 at 0.2500 0.2500 0.8728; neighbours 4 O at 2.27 Å, 5 As at 3.27–3.92 Å, 4 Zn at 3.83 Å
Zn ×2 at 0.2500 0.7500 0.5000; neighbours 4 As at 2.55 Å, 4 Zn at 2.80 Å, 4 Gd at 3.83 Å
As ×2 at 0.2500 0.2500 0.3181; neighbours 4 Zn at 2.55 Å, 5 Gd at 3.27–3.92 Å
O ×2 at 0.2500 0.7500 0.0000; neighbours 4 Gd at 2.27 Å
Volume 69.0 Å³ per formula unit, formation energy -8.16 eV per formula unit
Same arrangement of atoms: CdCeAsO, CuLaTeO, LaMnSbO

### Ho3Tl5
Space group Cmcm (No. 63), 32 atoms in the conventional cell
Cell: a = 9.874 Å, b = 8.036 Å, c = 10.266 Å
Ho ×4 at 0.0000 0.6132 0.2500; neighbours 9 Tl at 3.05–3.41 Å, 8 Ho at 3.98–4.52 Å
Ho ×8 at 0.2934 0.5000 0.5000; neighbours 10 Tl at 3.17–3.45 Å, 7 Ho at 3.98–4.52 Å
Tl ×4 at 0.0000 0.0007 0.2500; neighbours 5 Ho at 3.11–3.28 Å, 6 Tl at 3.16–3.26 Å
Tl ×8 at 0.0000 0.3026 0.0398; neighbours 6 Ho at 3.05–3.33 Å, 4 Tl at 3.07–3.28 Å
Tl ×8 at 0.7796 0.2859 0.2500; neighbours 4 Tl at 3.07–3.26 Å, 6 Ho at 3.09–3.45 Å
Volume 203.6 Å³ per formula unit, formation energy -3.81 eV per formula unit

### NdH16N7O19
Space group Cc (No. 9), 172 atoms in the conventional cell
Cell: a = 10.990 Å, b = 8.769 Å, c = 17.618 Å, β = 103.44 °
Nd ×4 at 0.9249 0.0642 0.5741; neighbours 12 O at 2.52–2.69 Å
H ×4 at 0.2074 0.1448 0.5992; neighbours 1 O at 0.97 Å
H ×4 at 0.2082 0.9715 0.6151; neighbours 1 O at 0.98 Å
H ×4 at 0.6381 0.1386 0.5453; neighbours 1 O at 0.97 Å
H ×4 at 0.6428 0.9661 0.5278; neighbours 1 O at 0.97 Å
H ×4 at 0.6120 0.2455 0.7381; neighbours 1 O at 0.97 Å
H ×4 at 0.7265 0.1372 0.7415; neighbours 1 O at 0.97 Å
H ×4 at 0.3209 0.1600 0.7926; neighbours 1 O at 0.96 Å
H ×4 at 0.2038 0.1147 0.7293; neighbours 1 O at 0.97 Å
H ×4 at 0.6703 0.1868 0.3224; neighbours 1 N at 1.03 Å
H ×4 at 0.6426 0.9965 0.3203; neighbours 1 N at 1.03 Å
H ×4 at 0.5348 0.1183 0.3332; neighbours 1 N at 1.02 Å
H ×4 at 0.6618 0.0929 0.4047; neighbours 1 N at 1.02 Å
H ×4 at 0.2169 0.1947 0.3579; neighbours 1 N at 1.03 Å
H ×4 at 0.1417 0.0758 0.4080; neighbours 1 N at 1.03 Å
H ×4 at 0.2260 0.0050 0.3483; neighbours 1 N at 1.04 Å
H ×4 at 0.2966 0.0891 0.4326; neighbours 1 N at 1.02 Å
N ×4 at 0.6284 0.0987 0.3456; neighbours 4 H at 1.02–1.03 Å
N ×4 at 0.2203 0.0926 0.3870; neighbours 4 H at 1.02–1.04 Å
N ×4 at 0.4092 0.8385 0.6735; neighbours 3 O at 1.22–1.27 Å
N ×4 at 0.4472 0.8180 0.4618; neighbours 3 O at 1.23–1.27 Å
N ×4 at 0.4412 0.4118 0.4217; neighbours 3 O at 1.22–1.27 Å
N ×4 at 0.4175 0.2134 0.5687; neighbours 3 O at 1.23–1.26 Å
N ×4 at 0.9197 0.9431 0.7349; neighbours 3 O at 1.22–1.27 Å
O ×4 at 0.1604 0.0643 0.6176; neighbours 2 H at 0.97 Å, 1 Nd at 2.52 Å
O ×4 at 0.6889 0.0611 0.5280; neighbours 2 H at 0.97 Å, 1 Nd at 2.53 Å
O ×4 at 0.5064 0.7589 0.6811; neighbours 1 N at 1.26 Å, 1 Nd at 2.55 Å
O ×4 at 0.3179 0.8043 0.6172; neighbours 1 N at 1.27 Å, 1 Nd at 2.61 Å
O ×4 at 0.4015 0.9428 0.7182; neighbours 1 N at 1.22 Å
O ×4 at 0.5345 0.7942 0.5217; neighbours 1 N at 1.27 Å, 1 Nd at 2.63 Å
O ×4 at 0.3470 0.7458 0.4575; neighbours 1 N at 1.26 Å, 1 Nd at 2.58 Å
O ×4 at 0.4607 0.9070 0.4107; neighbours 1 N at 1.23 Å
O ×4 at 0.0230 0.0047 0.4577; neighbours 1 N at 1.27 Å, 1 Nd at 2.58 Å
O ×4 at 0.8407 0.9060 0.4444; neighbours 1 N at 1.26 Å, 1 Nd at 2.65 Å
O ×4 at 0.4601 0.3311 0.3692; neighbours 1 N at 1.22 Å
O ×4 at 0.5183 0.2821 0.5685; neighbours 1 N at 1.26 Å, 1 Nd at 2.69 Å
O ×4 at 0.3316 0.2901 0.5874; neighbours 1 N at 1.26 Å, 1 Nd at 2.64 Å
O ×4 at 0.4023 0.0787 0.5501; neighbours 1 N at 1.23 Å
O ×4 at 0.5143 0.4265 0.7063; neighbours 1 N at 1.26 Å, 1 Nd at 2.60 Å
O ×4 at 0.8329 0.0257 0.6959; neighbours 1 N at 1.27 Å, 1 Nd at 2.60 Å
O ×4 at 0.4126 0.3818 0.7958; neighbours 1 N at 1.22 Å
O ×4 at 0.6697 0.1767 0.7715; neighbours 2 H at 0.97 Å
O ×4 at 0.2322 0.1417 0.7840; neighbours 2 H at 0.96 Å
Volume 412.8 Å³ per formula unit, formation energy -36.33 eV per formula unit

### U3Cu4Ga8
Space group I-4m2 (No. 119), 30 atoms in the conventional cell
Cell: a = 4.084 Å, c = 31.081 Å
U ×4 at 0.5000 0.0000 0.9198; neighbours 11 Ga at 3.13–3.77 Å, 6 Cu at 3.22–3.35 Å, 4 U at 4.08 Å
U ×2 at 0.5000 0.0000 0.2500; neighbours 12 Ga at 3.13–3.33 Å, 4 Cu at 3.33 Å, 4 U at 4.08 Å
Ga ×4 at 0.0000 0.0000 0.1653; neighbours 4 Ga at 2.49 Å, 4 Cu at 2.89 Å, 4 U at 3.33 Å
Ga ×4 at 0.0000 0.5000 0.9589; neighbours 4 Cu at 2.41 Å, 1 Ga at 2.43 Å, 5 U at 3.13–3.77 Å
Ga ×4 at 0.5000 0.0000 0.1192; neighbours 3 Ga at 2.43–2.49 Å, 2 Cu at 2.50 Å, 4 U at 3.13 Å
Ga ×4 at 0.0000 0.5000 0.2889; neighbours 3 Ga at 2.42–2.49 Å, 2 Cu at 2.49 Å, 4 U at 3.13 Å
Cu ×2 at 0.0000 0.0000 0.0000; neighbours 4 Ga at 2.41 Å, 4 Cu at 2.89 Å, 4 U at 3.22 Å
Cu ×4 at 0.5000 0.5000 0.1655; neighbours 8 Ga at 2.49–2.89 Å, 4 U at 3.33–3.35 Å
Cu ×2 at 0.5000 0.5000 0.0000; neighbours 4 Ga at 2.41 Å, 4 Cu at 2.89 Å, 4 U at 3.22 Å
Volume 259.2 Å³ per formula unit, formation energy -4.72 eV per formula unit

* * *

# Crystal structures (±0.03 eV/atom)

### K4GeSe4
Space group P-43n (No. 218), 72 atoms in the conventional cell
Cell: a = 13.157 Å
K ×24; neighbours 6 Se at 3.26–3.46 Å
K ×8; neighbours 6 Se at 3.35–3.44 Å
Ge ×2; neighbours 4 Se at 2.35 Å
Ge ×6; neighbours 4 Se at 2.36 Å
Se ×24; neighbours 1 Ge at 2.36 Å, 6 K at 3.26–3.46 Å
Se ×8; neighbours 1 Ge at 2.35 Å, 6 K at 3.29–3.44 Å
Volume 284.7 Å³ per formula unit, formation energy −1.187 eV/atom

### Cu2O3
Space group P2_1/c (No. 14), 20 atoms in the conventional cell
Cell: a = 7.432 Å, b = 3.525 Å, c = 9.852 Å, β = 103.54 °
Cu ×4; neighbours 4 O at 1.80–1.87 Å
Cu ×4; neighbours 5 O at 1.83–2.36 Å
O ×4; neighbours 3 Cu at 1.80–2.36 Å
O ×4; neighbours 3 Cu at 1.83–1.87 Å
O ×4; neighbours 3 Cu at 1.83–1.85 Å
Volume 62.7 Å³ per formula unit, formation energy −0.413 eV/atom